Crystal structure (computed, machine-learned potential, ±0.03 eV per atom)

### KMg14SbO16
Space group Pmm2 (No. 25), 32 atoms in the conventional cell
Cell: a = 8.521 Å, b = 8.587 Å, c = 4.463 Å
K ×1 at 0.0000 0.5000 0.9927; neighbours 6 O at 2.22–2.35 Å
Mg ×1 at 0.5000 0.5000 0.0051; neighbours 6 O at 1.91–2.24 Å
Mg ×1 at 0.5000 0.0000 1.0000; neighbours 6 O at 2.03–2.27 Å
Mg ×2 at 0.0000 0.7392 0.4871; neighbours 6 O at 2.05–2.39 Å
Mg ×2 at 0.5000 0.7483 0.5066; neighbours 6 O at 2.13–2.23 Å
Mg ×2 at 0.2528 0.5000 0.5022; neighbours 6 O at 2.11–2.27 Å
Mg ×2 at 0.2576 0.0000 0.4911; neighbours 6 O at 2.07–2.33 Å
Mg ×4 at 0.2584 0.7428 0.0041; neighbours 6 O at 2.06–2.26 Å
Sb ×1 at 0.0000 0.0000 0.9644; neighbours 5 O at 1.93–2.24 Å
O ×2 at 0.2757 0.5000 0.0083; neighbours 5 Mg at 1.91–2.27 Å, 1 K at 2.35 Å
O ×2 at 0.2621 0.0000 0.0134; neighbours 5 Mg at 2.03–2.33 Å, 1 Sb at 2.24 Å
O ×4 at 0.2494 0.7519 0.5099; neighbours 6 Mg at 2.13–2.26 Å
O ×1 at 0.0000 0.5000 0.4948; neighbours 4 Mg at 2.05–2.15 Å, 2 K at 2.22–2.24 Å
O ×1 at 0.0000 0.0000 0.3972; neighbours 1 Sb at 1.93 Å, 4 Mg at 2.23–2.28 Å
O ×1 at 0.5000 0.5000 0.5070; neighbours 6 Mg at 2.11–2.24 Å
O ×1 at 0.5000 0.0000 0.5079; neighbours 6 Mg at 2.07–2.27 Å
O ×2 at 0.0000 0.7629 0.0217; neighbours 1 Sb at 2.05 Å, 4 Mg at 2.09–2.39 Å, 1 K at 2.26 Å
O ×2 at 0.5000 0.7550 0.0069; neighbours 6 Mg at 2.06–2.23 Å
Volume 326.5 Å³ per formula unit, formation energy -87.14 eV per formula unit

* * *

Crystal structures

### K2MgSi5O12
Space group P2_1/c (No. 14), 160 atoms in the conventional cell
Cell: a = 13.092 Å, b = 13.630 Å, c = 12.957 Å, β = 91.91 °
K ×4 at 0.3800 0.6192 0.4087
K ×4 at 0.1313 0.8594 0.1245
K ×4 at 0.6435 0.8748 0.3530
K ×4 at 0.8692 0.5933 0.1541
Mg ×4 at 0.8602 0.4304 0.8922
Mg ×4 at 0.6860 0.9361 0.8675
Si ×4 at 0.6085 0.6808 0.5651
Si ×4 at 0.6319 0.1392 0.3758
Si ×4 at 0.8895 0.1107 0.1621
Si ×4 at 0.8568 0.1842 0.5992
Si ×4 at 0.1784 0.0966 0.8499
Si ×4 at 0.4055 0.8486 0.1875
Si ×4 at 0.0772 0.1418 0.6285
Si ×4 at 0.3497 0.5958 0.9038
Si ×4 at 0.6002 0.8897 0.6327
Si ×4 at 0.0899 0.1396 0.0508
O ×4 at 0.9072 0.8596 0.0762
O ×4 at 0.8314 0.9337 0.8973
O ×4 at 0.1804 0.7907 0.8573
O ×4 at 0.7115 0.8557 0.1270
O ×4 at 0.0287 0.6118 0.4297
O ×4 at 0.7688 0.3941 0.1354
O ×4 at 0.3742 0.6686 0.0002
O ×4 at 0.5906 0.8715 0.9579
O ×4 at 0.8098 0.4792 0.6340
O ×4 at 0.3402 0.5753 0.6226
O ×4 at 0.9589 0.1502 0.6668
O ×4 at 0.3260 0.3836 0.7698
O ×4 at 0.0600 0.8992 0.7268
O ×4 at 0.4231 0.8747 0.3109
O ×4 at 0.8882 0.7479 0.9142
O ×4 at 0.8520 0.8749 0.2667
O ×4 at 0.3735 0.0152 0.4399
O ×4 at 0.6495 0.2416 0.3148
O ×4 at 0.5218 0.6612 0.6497
O ×4 at 0.7156 0.0606 0.3531
O ×4 at 0.4809 0.6000 0.1619
O ×4 at 0.6151 0.7003 0.0509
O ×4 at 0.1277 0.6835 0.0202
O ×4 at 0.0990 0.0567 0.5502
Volume 288.8 Å³ per formula unit, formation energy -61.38 eV per formula unit

### K8MgSi8O24
Space group P1 (No. 1), 41 atoms in the conventional cell
Cell: a = 7.844 Å, b = 8.665 Å, c = 9.998 Å, α = 91.81 °, β = 90.82 °, γ = 100.82 °
K ×1 at 0.0216 0.9701 0.7361
K ×1 at 0.4815 0.4312 0.7451
K ×1 at 0.0614 0.9459 0.2802
K ×1 at 0.5488 0.4658 0.2650
K ×1 at 0.3531 0.7590 0.5271
K ×1 at 0.8684 0.2243 0.0253
K ×1 at 0.7127 0.1503 0.4792
K ×1 at 0.2875 0.6438 0.0234
Mg ×1 at 0.8728 0.6164 0.0008
Si ×1 at 0.9850 0.5035 0.7033
Si ×1 at 0.5052 0.0029 0.8089
Si ×1 at 0.0198 0.5545 0.2890
Si ×1 at 0.4974 0.0147 0.1857
Si ×1 at 0.1391 0.3283 0.4914
Si ×1 at 0.6958 0.8280 0.9842
Si ×1 at 0.8063 0.6869 0.5104
Si ×1 at 0.3328 0.1841 0.9967
O ×1 at 0.0045 0.5357 0.8596
O ×1 at 0.4907 0.0396 0.6538
O ×1 at 0.9266 0.4987 0.1474
O ×1 at 0.4393 0.9522 0.3339
O ×1 at 0.1449 0.4416 0.6298
O ×1 at 0.6823 0.9470 0.8588
O ×1 at 0.8764 0.6476 0.3650
O ×1 at 0.3219 0.0518 0.1100
O ×1 at 0.9514 0.6545 0.6215
O ×1 at 0.4977 0.1597 0.9043
O ×1 at 0.0204 0.3993 0.3834
O ×1 at 0.5607 0.8786 0.0952
O ×1 at 0.8104 0.3623 0.7004
O ×1 at 0.3315 0.8706 0.8063
O ×1 at 0.2033 0.6661 0.2862
O ×1 at 0.6372 0.1662 0.2234
O ×1 at 0.0694 0.1461 0.5093
O ×1 at 0.6359 0.6446 0.9455
O ×1 at 0.7873 0.8696 0.5253
O ×1 at 0.3520 0.3624 0.0500
O ×1 at 0.3389 0.3251 0.4538
O ×1 at 0.8935 0.8500 0.0351
O ×1 at 0.6118 0.6047 0.5360
O ×1 at 0.1565 0.1832 0.9141
Volume 667.0 Å³ per formula unit, formation energy -98.97 eV per formula unit

### K8MgSi8O24
Space group P1 (No. 1), 41 atoms in the conventional cell
Cell: a = 7.374 Å, b = 7.918 Å, c = 10.711 Å, α = 83.73 °, β = 87.46 °, γ = 84.32 °
K ×1 at 0.9687 0.0295 0.2800
K ×1 at 0.4471 0.4116 0.1943
K ×1 at 0.0363 0.0255 0.7168
K ×1 at 0.5315 0.4789 0.7658
K ×1 at 0.3440 0.2250 0.4717
K ×1 at 0.7906 0.6718 0.0177
K ×1 at 0.7016 0.8732 0.5674
K ×1 at 0.1377 0.2950 0.9837
Mg ×1 at 0.6187 0.6432 0.3940
Si ×1 at 0.0351 0.5707 0.3060
Si ×1 at 0.4577 0.9681 0.2045
Si ×1 at 0.0083 0.5048 0.6642
Si ×1 at 0.4605 0.9804 0.8376
Si ×1 at 0.2583 0.7126 0.4914
Si ×1 at 0.6799 0.1542 0.0060
Si ×1 at 0.8320 0.3287 0.4652
Si ×1 at 0.2557 0.7844 0.0362
O ×1 at 0.0840 0.5424 0.1563
O ×1 at 0.5037 0.8810 0.3449
O ×1 at 0.9265 0.5459 0.8024
O ×1 at 0.4220 0.0464 0.6922
O ×1 at 0.2245 0.6180 0.3653
O ×1 at 0.6523 0.0325 0.1363
O ×1 at 0.8441 0.4574 0.5805
O ×1 at 0.2742 0.9150 0.9078
O ×1 at 0.0118 0.3755 0.3709
O ×1 at 0.4270 0.8037 0.1228
O ×1 at 0.0865 0.6783 0.5917
O ×1 at 0.5123 0.1346 0.9140
O ×1 at 0.8619 0.6970 0.3348
O ×1 at 0.3032 0.1196 0.1894
O ×1 at 0.1595 0.3541 0.7070
O ×1 at 0.6168 0.8324 0.8152
O ×1 at 0.2286 0.9215 0.4554
O ×1 at 0.6978 0.3502 0.0180
O ×1 at 0.8581 0.1351 0.5164
O ×1 at 0.2892 0.5905 0.9896
O ×1 at 0.4513 0.6428 0.5438
O ×1 at 0.8768 0.1123 0.9377
O ×1 at 0.6498 0.3969 0.3907
O ×1 at 0.0578 0.8178 0.1013
Volume 618.3 Å³ per formula unit, formation energy -99.25 eV per formula unit

### K2Mg2Si2O7
Space group P-31m (No. 162), 13 atoms in the conventional cell
Cell: a = 5.058 Å, c = 6.564 Å
K ×2 at 0.3333 0.6667 0.5000
Mg ×2 at 0.6667 0.3333 0.0000
Si ×2 at 0.0000 0.0000 0.7573
O ×1 at 0.0000 0.0000 0.5000
O ×6 at 0.6890 0.0000 0.1812
Volume 145.4 Å³ per formula unit, formation energy -38.49 eV per formula unit

### K8MgSi8O24
Space group P1 (No. 1), 41 atoms in the conventional cell
Cell: a = 7.149 Å, b = 7.999 Å, c = 11.490 Å, α = 97.94 °, β = 96.99 °, γ = 98.86 °
K ×1 at 0.9642 0.8890 0.3106
K ×1 at 0.4495 0.5081 0.2139
K ×1 at 0.1144 0.9782 0.6675
K ×1 at 0.4956 0.3947 0.8520
K ×1 at 0.2184 0.5991 0.4946
K ×1 at 0.6655 0.0824 0.0952
K ×1 at 0.8071 0.3693 0.4677
K ×1 at 0.2363 0.8900 0.0086
Mg ×1 at 0.4773 0.7777 0.7718
Si ×1 at 0.4929 0.9184 0.3492
Si ×1 at 0.9056 0.4695 0.1424
Si ×1 at 0.6375 0.1170 0.6789
Si ×1 at 0.0474 0.5517 0.8106
Si ×1 at 0.6957 0.7779 0.5447
Si ×1 at 0.1264 0.2840 0.9734
Si ×1 at 0.3517 0.2001 0.4814
Si ×1 at 0.7915 0.7238 0.9860
O ×1 at 0.4241 0.8568 0.2098
O ×1 at 0.7946 0.4064 0.2455
O ×1 at 0.7996 0.2714 0.7711
O ×1 at 0.2037 0.6611 0.7520
O ×1 at 0.5492 0.7639 0.4158
O ×1 at 0.9728 0.3081 0.0640
O ×1 at 0.5185 0.2286 0.5963
O ×1 at 0.9120 0.6662 0.8751
O ×1 at 0.3339 0.9982 0.4221
O ×1 at 0.7648 0.5465 0.0499
O ×1 at 0.7422 0.9930 0.5956
O ×1 at 0.1521 0.4553 0.9105
O ×1 at 0.6684 0.0593 0.3324
O ×1 at 0.0806 0.5944 0.2293
O ×1 at 0.5069 0.0266 0.7617
O ×1 at 0.9137 0.3899 0.7077
O ×1 at 0.8902 0.7231 0.5177
O ×1 at 0.3303 0.2489 0.0284
O ×1 at 0.1503 0.2453 0.5083
O ×1 at 0.5829 0.7424 0.9261
O ×1 at 0.5680 0.6884 0.6303
O ×1 at 0.0782 0.1071 0.8797
O ×1 at 0.3939 0.3363 0.3934
O ×1 at 0.9090 0.8772 0.0789
Volume 636.1 Å³ per formula unit, formation energy -101.28 eV per formula unit

### KMg3Si4O12
Space group P3_112 (No. 151), 60 atoms in the conventional cell
Cell: a = 5.235 Å, c = 29.678 Å
K ×3 at 0.4577 0.2288 0.5000
Mg ×3 at 0.4389 0.2195 0.0000
Mg ×3 at 0.1034 0.5517 0.0000
Mg ×3 at 0.7712 0.8856 0.0000
Si ×6 at 0.1060 0.2096 0.0916
Si ×6 at 0.4362 0.5615 0.9084
O ×6 at 0.2657 0.2289 0.7789
O ×6 at 0.7711 0.2326 0.9675
O ×6 at 0.1104 0.2099 0.0382
O ×6 at 0.2747 0.2293 0.8868
O ×6 at 0.4319 0.5610 0.9618
O ×6 at 0.2744 0.5418 0.2202
Volume 234.8 Å³ per formula unit, formation energy -60.09 eV per formula unit

### KMg14SiO16
Space group P4mm (No. 99), 32 atoms in the conventional cell
Cell: a = 8.418 Å, c = 4.399 Å
K ×1 at 0.0000 0.0000 0.9971
Mg ×2 at 0.0000 0.5000 0.9968
Mg ×4 at 0.0000 0.2504 0.4972
Mg ×4 at 0.5000 0.2495 0.4974
Mg ×4 at 0.2480 0.2480 0.9982
Si ×1 at 0.5000 0.5000 0.9832
O ×4 at 0.2765 0.0000 0.9968
O ×4 at 0.2703 0.5000 0.9976
O ×4 at 0.2527 0.2527 0.4964
O ×1 at 0.0000 0.0000 0.4970
O ×2 at 0.0000 0.5000 0.4963
O ×1 at 0.5000 0.5000 0.6023
Volume 311.8 Å³ per formula unit, formation energy -90.06 eV per formula unit
Same arrangement of atoms: Mg14CuSiO16

### K2MgSiO4
Space group Pca2_1 (No. 29), 64 atoms in the conventional cell
Cell: a = 10.889 Å, b = 5.428 Å, c = 15.532 Å
K ×4 at 0.2348 0.5523 0.3146
K ×4 at 0.4874 0.5062 0.4382
K ×4 at 0.7609 0.9551 0.6831
K ×4 at 0.5122 0.9928 0.5612
Mg ×4 at 0.9904 0.4900 0.1887
Mg ×4 at 0.2608 0.0332 0.9362
Si ×4 at 0.0075 0.0109 0.8109
Si ×4 at 0.7349 0.4720 0.0646
O ×4 at 0.5127 0.7205 0.2875
O ×4 at 0.3510 0.0657 0.3408
O ×4 at 0.0847 0.9155 0.3898
O ×4 at 0.2050 0.3418 0.4935
O ×4 at 0.7072 0.2048 0.0206
O ×4 at 0.4776 0.8247 0.7253
O ×4 at 0.6746 0.4385 0.6474
O ×4 at 0.8952 0.5903 0.5974
Volume 114.8 Å³ per formula unit, formation energy -22.33 eV per formula unit